Crystal structure (computed, from a machine-learned potential, ±0.03 eV/atom)

Ba2Ti3Nb4O18
Space group P2_1/c (No. 14), 54 atoms in the conventional cell
Cell: a = 9.939 Å, b = 9.906 Å, c = 7.344 Å, β = 111.65 °
Ba ×4; neighbours 12 O at 2.80–3.03 Å
Ti ×2; neighbours 6 O at 1.91–1.98 Å
Ti ×4; neighbours 6 O at 1.80–2.17 Å
Nb ×4; neighbours 6 O at 1.83–2.20 Å
Nb ×4; neighbours 6 O at 1.86–2.17 Å
O ×4; neighbours 2 Nb at 1.86–1.99 Å, 1 Ba at 2.93 Å
O ×4; neighbours 2 Ti at 1.93–1.98 Å, 1 Nb at 2.14 Å
O ×4; neighbours 1 Ti at 1.80 Å, 1 Nb at 2.09 Å, 2 Ba at 2.83–2.91 Å
O ×4; neighbours 1 Ti at 1.91 Å, 1 Nb at 1.93 Å, 2 Ba at 2.95–2.99 Å
O ×4; neighbours 2 Ti at 1.97–2.09 Å, 1 Nb at 2.06 Å, 1 Ba at 3.03 Å
O ×4; neighbours 1 Nb at 1.88 Å, 1 Ti at 1.96 Å, 2 Ba at 2.94–2.99 Å
O ×4; neighbours 2 Nb at 1.92–2.17 Å, 1 Ti at 2.17 Å, 1 Ba at 2.92 Å
O ×4; neighbours 2 Nb at 1.83–2.20 Å, 2 Ba at 2.80–2.90 Å
O ×4; neighbours 1 Nb at 1.87 Å, 1 Ti at 1.93 Å, 1 Ba at 3.00 Å
Volume 336.0 Å³ per formula unit, formation energy -3.169 eV/atom

Crystal structures (±0.07 eV/atom)

Na5CuCO5
Space group Pmm2 (No. 25), 12 atoms in the conventional cell
Cell: a = 4.384 Å, b = 8.478 Å, c = 4.773 Å
Na ×2 at 0.5000 0.2507 0.9990; neighbours 5 O at 2.21–2.86 Å
Na ×2 at 0.0000 0.2711 0.5048; neighbours 4 O at 2.38–2.50 Å
Na ×1 at 0.0000 0.0000 0.9634; neighbours 4 O at 2.38–2.45 Å
Cu ×1 at 0.0000 0.5000 0.0069; neighbours 2 O at 1.80 Å
C ×1 at 0.5000 0.0000 0.4282; neighbours 3 O at 1.28 Å
O ×2 at 0.0000 0.2878 0.0076; neighbours 1 Cu at 1.80 Å, 5 Na at 2.21–2.45 Å
O ×2 at 0.5000 0.1326 0.5602; neighbours 1 C at 1.29 Å, 4 Na at 2.32–2.86 Å
O ×1 at 0.5000 0.0000 0.1594; neighbours 1 C at 1.28 Å, 4 Na at 2.26–2.38 Å
Volume 177.4 Å³ per formula unit, formation energy -1.618 eV/atom

K2SiP2
Space group Ibam (No. 72), 20 atoms in the conventional cell
Cell: a = 6.783 Å, b = 12.817 Å, c = 6.069 Å
K ×8 at 0.1596 0.6465 0.5000; neighbours 6 P at 3.29–3.50 Å, 2 Si at 3.34 Å, 9 K at 3.73–4.83 Å
Si ×4 at 0.0000 0.0000 0.2500; neighbours 4 P at 2.27 Å, 4 K at 3.34 Å
P ×8 at 0.3326 0.5970 0.0000; neighbours 2 Si at 2.27 Å, 6 K at 3.29–3.50 Å
Volume 131.9 Å³ per formula unit, formation energy -0.569 eV/atom

Na3InTi3Si3S3O24
Space group P1 (No. 1), 111 atoms in the conventional cell
Cell: a = 8.664 Å, b = 8.671 Å, c = 21.928 Å, α = 89.79 °, β = 89.83 °, γ = 60.22 °
Na: neighbours 5 to 7 O at 2.26–3.00 Å
Ti: neighbours 6 O at 1.75–2.30 Å
In: neighbours 6 O at 2.01–2.70 Å
Si: neighbours 4 O at 1.59–1.67 Å
S: neighbours 4 O at 1.44–1.50 Å
O: neighbours 0 to 1 S at 1.44–1.50 Å, 0 to 1 In at 2.01–2.70 Å, 0 to 1 Si at 1.59–1.67 Å, 0 to 2 Na at 2.26–3.00 Å, 0 to 1 Ti at 1.75–2.30 Å
Volume 476.6 Å³ per formula unit, formation energy -2.465 eV/atom

KLu3F10
Space group Fm-3m (No. 225), 112 atoms in the conventional cell
Cell: a = 11.292 Å
K ×8 at 0.7500 0.7500 0.7500; neighbours 16 F at 2.70–3.13 Å
Lu ×24 at 0.7400 0.5000 0.5000; neighbours 8 F at 2.15–2.30 Å
F ×48 at 0.0000 0.6659 0.6659; neighbours 2 Lu at 2.15 Å, 2 K at 3.13 Å
F ×32 at 0.6118 0.6118 0.6118; neighbours 3 Lu at 2.30 Å, 1 K at 2.70 Å
Volume 180.0 Å³ per formula unit, formation energy -4.245 eV/atom

Nd6Ni7Si4
Space group Pbcm (No. 57), 68 atoms in the conventional cell
Cell: a = 5.771 Å, b = 7.414 Å, c = 29.519 Å
Nd ×8 at 0.1092 0.8780 0.0797; neighbours 8 Ni at 2.78–3.39 Å, 4 Si at 3.04–3.22 Å, 6 Nd at 3.43–3.94 Å
Nd ×4 at 0.6218 0.7500 0.0000; neighbours 8 Ni at 2.93–3.30 Å, 4 Si at 3.17–3.21 Å, 8 Nd at 3.79–3.96 Å
Nd ×4 at 0.1257 0.5346 0.2500; neighbours 5 Ni at 2.80–3.40 Å, 4 Si at 3.04–3.10 Å, 8 Nd at 3.56–3.98 Å
Nd ×8 at 0.3966 0.9046 0.1812; neighbours 7 Ni at 2.80–3.51 Å, 4 Si at 3.03–3.31 Å, 7 Nd at 3.43–4.06 Å
Si ×8 at 0.1083 0.2452 0.1743; neighbours 4 Ni at 2.31–2.58 Å, 6 Nd at 3.03–3.22 Å
Si ×8 at 0.3963 0.5346 0.0817; neighbours 4 Ni at 2.29–2.40 Å, 6 Nd at 3.04–3.31 Å
Ni ×4 at 0.6804 0.6884 0.2500; neighbours 2 Si at 2.58 Å, 7 Nd at 2.80–3.40 Å
Ni ×8 at 0.6475 0.7435 0.1109; neighbours 3 Si at 2.29–2.34 Å, 1 Ni at 2.69 Å, 6 Nd at 2.80–3.39 Å
Ni ×8 at 0.1496 0.5952 0.0182; neighbours 1 Si at 2.40 Å, 2 Ni at 2.48–2.53 Å, 6 Nd at 2.78–3.30 Å
Ni ×8 at 0.1595 0.5413 0.1470; neighbours 3 Si at 2.31–2.36 Å, 1 Ni at 2.69 Å, 6 Nd at 2.80–3.51 Å
Volume 315.7 Å³ per formula unit, formation energy -0.655 eV/atom

NpRh2Si2
Space group I4/mmm (No. 139), 10 atoms in the conventional cell
Cell: a = 4.010 Å, c = 10.061 Å
Np ×2 at 0.5000 0.5000 0.5000; neighbours 8 Si at 3.09 Å, 8 Rh at 3.22 Å, 4 Np at 4.01 Å
Si ×4 at 0.5000 0.5000 0.1209; neighbours 4 Rh at 2.39 Å, 1 Si at 2.43 Å, 4 Np at 3.09 Å
Rh ×4 at 0.0000 0.5000 0.2500; neighbours 4 Si at 2.39 Å, 4 Rh at 2.84 Å, 4 Np at 3.22 Å
Volume 80.9 Å³ per formula unit, formation energy -0.947 eV/atom

Mg6TiH16
Space group I422 (No. 97), 46 atoms in the conventional cell
Cell: a = 6.775 Å, c = 9.340 Å
Mg ×8 at 0.2567 0.2433 0.7500; neighbours 6 H at 1.89–2.03 Å
Mg ×4 at 0.0000 0.5000 0.0000; neighbours 8 H at 1.97–2.18 Å
Ti ×2 at 0.0000 0.0000 0.0000; neighbours 8 H at 1.77 Å
H ×16 at 0.4257 0.2853 0.5925; neighbours 1 Ti at 1.77 Å, 2 Mg at 1.89–2.18 Å
H ×16 at 0.4819 0.7940 0.8520; neighbours 3 Mg at 1.91–2.03 Å
Volume 214.3 Å³ per formula unit, formation energy -0.204 eV/atom

CdH2O2
Space group P-3m1 (No. 164), 5 atoms in the conventional cell
Cell: a = 3.489 Å, c = 4.626 Å
Cd ×1 at 0.0000 0.0000 0.0000; neighbours 6 O at 2.29 Å
H ×2 at 0.6667 0.3333 0.5542; neighbours 1 O at 0.96 Å
O ×2 at 0.6667 0.3333 0.7623; neighbours 1 H at 0.96 Å, 3 Cd at 2.29 Å
Volume 48.8 Å³ per formula unit, formation energy -1.220 eV/atom